Relaxed crystal structures (computed, from a machine-learned potential, ±3 kJ/mol per atom)

### LiCoPO4
Space group P2_1/c (No. 14), 28 atoms in the conventional cell
Cell: a = 5.532 Å, b = 6.005 Å, c = 10.353 Å, β = 111.67 °
Li ×4 at 0.0971 0.4990 0.8165
Co ×4 at 0.4597 0.8293 0.0965
P ×4 at 0.3575 0.3359 0.1272
O ×4 at 0.2028 0.3080 0.2239
O ×4 at 0.3578 0.8481 0.2734
O ×4 at 0.2734 0.5424 0.0343
O ×4 at 0.3239 0.1343 0.0284
Volume 79.9 Å³ per formula unit, formation energy -1510 kJ/mol

### Li2CoP2O7
Space group Imma (No. 74), 48 atoms in the conventional cell
Cell: a = 6.844 Å, b = 12.852 Å, c = 6.672 Å
Li ×8 at 0.7500 0.5201 0.7500
Co ×4 at 0.7500 0.7500 0.7500
P ×8 at 0.0000 0.3608 0.9298
O ×4 at 0.0000 0.7500 0.1817
O ×8 at 0.5000 0.4443 0.7256
O ×16 at 0.6831 0.6374 0.5619
Volume 146.7 Å³ per formula unit, formation energy -2730 kJ/mol

### LiCoPO4
Space group P2_1/c (No. 14), 28 atoms in the conventional cell
Cell: a = 4.946 Å, b = 9.989 Å, c = 8.311 Å, β = 126.32 °
Li ×4 at 0.8128 0.3494 0.9991; neighbours 4 O at 1.93–2.01 Å
Co ×4 at 0.6890 0.8415 0.0022; neighbours 4 O at 1.96 Å
P ×4 at 0.9351 0.5932 0.2518; neighbours 4 O at 1.53 Å
O ×4 at 0.2382 0.8395 0.9406; neighbours 1 P at 1.54 Å, 1 Co at 1.97 Å, 1 Li at 2.01 Å
O ×4 at 0.8672 0.6571 0.0631; neighbours 1 P at 1.54 Å, 1 Li at 1.93 Å, 1 Co at 1.97 Å
O ×4 at 0.9954 0.9436 0.2482; neighbours 1 P at 1.53 Å, 1 Li at 1.96 Å, 1 Co at 1.96 Å
O ×4 at 0.6271 0.8838 0.7511; neighbours 1 P at 1.54 Å, 1 Li at 1.95 Å, 1 Co at 1.97 Å
Volume 82.7 Å³ per formula unit, formation energy -1558 kJ/mol

### LiCoPO4
Space group Pca2_1 (No. 29), 56 atoms in the conventional cell
Cell: a = 9.952 Å, b = 4.986 Å, c = 13.340 Å
Li ×4 at 0.0318 0.5659 0.7538; neighbours 4 O at 1.95–1.99 Å
Li ×4 at 0.2111 0.0536 0.0008; neighbours 4 O at 1.95–1.99 Å
Co ×4 at 0.0332 0.4222 0.5032; neighbours 4 O at 1.97 Å
Co ×4 at 0.2155 0.0546 0.7494; neighbours 4 O at 1.96–1.98 Å
P ×4 at 0.0363 0.9288 0.3759; neighbours 4 O at 1.53 Å
P ×4 at 0.2167 0.5566 0.1277; neighbours 4 O at 1.54 Å
O ×4 at 0.9919 0.3744 0.8782; neighbours 1 P at 1.54 Å, 1 Li at 1.96 Å, 1 Co at 1.97 Å
O ×4 at 0.9745 0.0533 0.4707; neighbours 1 P at 1.54 Å, 1 Li at 1.96 Å, 1 Co at 1.98 Å
O ×4 at 0.0281 0.9516 0.7812; neighbours 1 P at 1.54 Å, 1 Li at 1.96 Å, 1 Co at 1.98 Å
O ×4 at 0.0645 0.5047 0.1293; neighbours 1 P at 1.54 Å, 1 Li at 1.95 Å, 1 Co at 1.98 Å
O ×4 at 0.1874 0.9895 0.3748; neighbours 1 P at 1.53 Å, 1 Co at 1.96 Å, 1 Li at 1.99 Å
O ×4 at 0.2265 0.4188 0.5337; neighbours 1 P at 1.54 Å, 1 Co at 1.97 Å, 1 Li at 1.97 Å
O ×4 at 0.2826 0.4425 0.2227; neighbours 1 P at 1.54 Å, 1 Co at 1.97 Å, 1 Li at 1.99 Å
O ×4 at 0.2476 0.8584 0.1242; neighbours 1 P at 1.54 Å, 1 Li at 1.95 Å, 1 Co at 1.97 Å
Volume 82.7 Å³ per formula unit, formation energy -1557 kJ/mol

### Li3Co2P3O12
Space group P-1 (No. 2), 40 atoms in the conventional cell
Cell: a = 8.239 Å, b = 8.460 Å, c = 8.561 Å, α = 60.56 °, β = 61.47 °, γ = 61.78 °
Li ×2 at 0.8149 0.1826 0.9448; neighbours 4 O at 1.90–2.15 Å
Li ×2 at 0.2695 0.8547 0.6223; neighbours 5 O at 2.01–2.23 Å
Li ×2 at 0.6941 0.5783 0.3053; neighbours 4 O at 1.97–2.14 Å
Co ×2 at 0.8580 0.8602 0.8567; neighbours 6 O at 1.82–2.05 Å
Co ×2 at 0.6472 0.6467 0.6383; neighbours 6 O at 1.85–2.11 Å
P ×2 at 0.9524 0.2538 0.5233; neighbours 4 O at 1.53 Å
P ×2 at 0.5520 0.9762 0.2424; neighbours 4 O at 1.52–1.54 Å
P ×2 at 0.2526 0.5439 0.9496; neighbours 4 O at 1.52–1.56 Å
O ×2 at 0.8345 0.7672 0.5238; neighbours 1 P at 1.54 Å, 1 Co at 1.85 Å
O ×2 at 0.7018 0.4857 0.8839; neighbours 1 P at 1.52 Å, 1 Co at 2.00 Å, 1 Li at 2.15 Å
O ×2 at 0.8923 0.1218 0.7282; neighbours 1 P at 1.53 Å, 1 Li at 1.90 Å, 1 Co at 2.02 Å
O ×2 at 0.4451 0.8768 0.7060; neighbours 1 P at 1.52 Å, 1 Co at 2.00 Å, 1 Li at 2.01 Å
O ×2 at 0.8165 0.4587 0.5030; neighbours 1 P at 1.53 Å, 1 Li at 1.97 Å, 1 Co at 2.00 Å
O ×2 at 0.9430 0.1963 0.3849; neighbours 1 P at 1.53 Å, 1 Li at 2.02 Å, 1 Co at 2.05 Å
O ×2 at 0.7403 0.9425 0.0810; neighbours 1 P at 1.52 Å, 1 Co at 2.00 Å, 1 Li at 2.01 Å
O ×2 at 0.5387 0.7875 0.4085; neighbours 1 P at 1.54 Å, 2 Li at 1.97–2.13 Å, 1 Co at 2.11 Å
O ×2 at 0.4242 0.5509 0.7601; neighbours 1 P at 1.56 Å, 1 Co at 1.97 Å, 2 Li at 2.14–2.23 Å
O ×2 at 0.8169 0.6058 0.0269; neighbours 1 P at 1.52 Å, 1 Co at 2.00 Å, 1 Li at 2.03 Å
O ×2 at 0.8952 0.2510 0.0859; neighbours 1 P at 1.56 Å, 1 Co at 1.99 Å, 2 Li at 2.01–2.14 Å
O ×2 at 0.6278 0.9459 0.8166; neighbours 1 P at 1.53 Å, 1 Co at 1.82 Å
Volume 216.9 Å³ per formula unit, formation energy -4261 kJ/mol

### Li3Co3P4O16
Space group P2_1/c (No. 14), 52 atoms in the conventional cell
Cell: a = 8.112 Å, b = 4.893 Å, c = 15.035 Å, β = 111.35 °
Li ×4 at 0.7937 0.4915 0.6218; neighbours 5 O at 2.00–2.10 Å
Li ×2 at 0.5000 0.5000 0.0000; neighbours 4 O at 1.93–2.05 Å
Co ×2 at 0.0000 0.0000 0.0000; neighbours 6 O at 1.83–2.13 Å
Co ×4 at 0.6851 0.5538 0.2071; neighbours 5 O at 1.79–2.09 Å
P ×4 at 0.9729 0.5144 0.8504; neighbours 4 O at 1.52–1.56 Å
P ×4 at 0.5759 0.9888 0.8937; neighbours 4 O at 1.51–1.55 Å
O ×4 at 0.5016 0.2052 0.6100; neighbours 1 P at 1.52 Å, 1 Li at 1.93 Å, 1 Co at 2.09 Å
O ×4 at 0.0493 0.1838 0.5698; neighbours 1 P at 1.52 Å, 1 Co at 1.83 Å
O ×4 at 0.4360 0.2999 0.3977; neighbours 1 P at 1.55 Å, 1 Co at 1.94 Å, 2 Li at 2.05 Å
O ×4 at 0.7406 0.4645 0.4814; neighbours 1 P at 1.51 Å, 1 Li at 2.00 Å, 1 Co at 2.03 Å
O ×4 at 0.3886 0.5457 0.6989; neighbours 1 P at 1.55 Å, 1 Co at 1.79 Å
O ×4 at 0.0205 0.7893 0.1274; neighbours 1 P at 1.52 Å, 1 Li at 2.10 Å, 1 Co at 2.13 Å
O ×4 at 0.8233 0.5976 0.7575; neighbours 1 P at 1.53 Å, 1 Co at 2.03 Å, 1 Li at 2.03 Å
O ×4 at 0.8468 0.0983 0.6575; neighbours 1 P at 1.56 Å, 1 Co at 1.88 Å, 1 Li at 2.00 Å
Volume 277.9 Å³ per formula unit, formation energy -5392 kJ/mol

### LiCo2P3O12
Space group P2_1 (No. 4), 72 atoms in the conventional cell
Cell: a = 8.087 Å, b = 8.496 Å, c = 11.285 Å, β = 90.12 °
Li ×2 at 0.4481 0.7197 0.0728; neighbours 4 O at 1.88–1.92 Å
Li ×2 at 0.4838 0.7827 0.4167; neighbours 4 O at 1.90–2.04 Å
Co ×2 at 0.9898 0.5269 0.1402; neighbours 6 O at 1.82–1.98 Å
Co ×2 at 0.9918 0.4676 0.6318; neighbours 6 O at 1.79–1.88 Å
Co ×2 at 0.5024 0.0432 0.1352; neighbours 6 O at 1.80–2.02 Å
Co ×2 at 0.4833 0.9619 0.6359; neighbours 6 O at 1.79–2.18 Å
P ×2 at 0.8028 0.2493 0.2648; neighbours 4 O at 1.50–1.56 Å
P ×2 at 0.8559 0.3816 0.9011; neighbours 4 O at 1.51–1.62 Å
P ×2 at 0.8649 0.1198 0.6013; neighbours 4 O at 1.52–1.56 Å
P ×2 at 0.2756 0.2481 0.7568; neighbours 4 O at 1.51–1.56 Å
P ×2 at 0.3426 0.1117 0.3999; neighbours 4 O at 1.50–1.55 Å
P ×2 at 0.3498 0.3923 0.1051; neighbours 4 O at 1.51–1.56 Å
O ×2 at 0.8406 0.8775 0.2832; neighbours 1 P at 1.51 Å, 1 Co at 1.83 Å
O ×2 at 0.8043 0.6524 0.1400; neighbours 1 P at 1.56 Å, 1 Co at 1.84 Å
O ×2 at 0.8286 0.8916 0.8513; neighbours 1 P at 1.53 Å, 1 Co at 1.87 Å
O ×2 at 0.8337 0.5737 0.5540; neighbours 1 P at 1.55 Å, 1 Co at 1.79 Å
O ×2 at 0.8535 0.3580 0.1599; neighbours 1 P at 1.56 Å, 1 Co at 1.82 Å
O ×2 at 0.8533 0.4156 0.7595; neighbours 1 P at 1.62 Å, 1 Co at 1.88 Å
O ×2 at 0.8838 0.2033 0.9007; neighbours 1 P at 1.53 Å, 1 Co at 1.87 Å
O ×2 at 0.8658 0.0095 0.4927; neighbours 1 P at 1.54 Å, 1 Co at 1.85 Å
O ×2 at 0.9601 0.1596 0.2957; neighbours 1 P at 1.52 Å, 1 Co at 1.87 Å
O ×2 at 0.9368 0.2811 0.5595; neighbours 1 P at 1.56 Å, 1 Co at 1.84 Å
O ×2 at 0.9871 0.0564 0.6958; neighbours 1 P at 1.55 Å, 1 Co at 1.88 Å
O ×2 at 0.9788 0.4829 0.9676; neighbours 1 P at 1.51 Å, 1 Co at 1.98 Å
O ×2 at 0.3266 0.6390 0.7922; neighbours 1 P at 1.54 Å, 1 Co at 1.80 Å
O ×2 at 0.2788 0.8319 0.6329; neighbours 1 P at 1.50 Å, 1 Co at 1.99 Å
O ×2 at 0.3215 0.9104 0.0631; neighbours 1 P at 1.51 Å, 1 Li at 1.92 Å, 1 Co at 2.02 Å
O ×2 at 0.3152 0.6323 0.3627; neighbours 1 P at 1.52 Å, 1 Li at 1.96 Å, 1 Co at 2.18 Å
O ×2 at 0.3383 0.1488 0.6543; neighbours 1 P at 1.52 Å, 1 Co at 1.98 Å, 1 Li at 2.00 Å
O ×2 at 0.3405 0.0851 0.2644; neighbours 1 P at 1.55 Å, 1 Co at 1.99 Å
O ×2 at 0.3874 0.2794 0.4279; neighbours 1 P at 1.50 Å, 1 Co at 2.00 Å, 1 Li at 2.04 Å
O ×2 at 0.3785 0.5225 0.0157; neighbours 1 P at 1.52 Å, 1 Li at 1.88 Å, 1 Co at 1.97 Å
O ×2 at 0.4283 0.3268 0.8104; neighbours 1 P at 1.53 Å, 1 Li at 1.89 Å, 1 Co at 2.02 Å
O ×2 at 0.4032 0.2333 0.0583; neighbours 1 P at 1.51 Å, 1 Li at 1.91 Å, 1 Co at 2.00 Å
O ×2 at 0.4655 0.4311 0.2118; neighbours 1 P at 1.56 Å, 1 Co at 1.79 Å
O ×2 at 0.4615 0.9973 0.4606; neighbours 1 P at 1.53 Å, 1 Li at 1.90 Å, 1 Co at 2.01 Å
Volume 193.8 Å³ per formula unit, formation energy -3186 kJ/mol

### Li14Co9P16O56
Space group P-1 (No. 2), 95 atoms in the conventional cell
Cell: a = 9.512 Å, b = 10.596 Å, c = 12.332 Å, α = 114.08 °, β = 94.08 °, γ = 108.90 °
Li ×2 at 0.9130 0.5259 0.4338; neighbours 4 O at 2.00–2.14 Å
Li ×2 at 0.4070 0.0238 0.9357; neighbours 4 O at 1.95–2.20 Å
Li ×2 at 0.4433 0.0084 0.3941; neighbours 4 O at 1.91–2.24 Å
Li ×2 at 0.6254 0.6275 0.5971; neighbours 4 O at 1.87–2.42 Å
Li ×2 at 0.8807 0.1487 0.6782; neighbours 3 O at 1.94–2.10 Å
Li ×2 at 0.6253 0.3656 0.8220; neighbours 3 O at 1.94–2.02 Å
Li ×2 at 0.9421 0.5082 0.8924; neighbours 4 O at 1.91–2.35 Å
Co ×2 at 0.4322 0.4446 0.6931; neighbours 6 O at 2.04–2.16 Å
Co ×2 at 0.0714 0.0591 0.8004; neighbours 6 O at 2.05–2.14 Å
Co ×2 at 0.2008 0.8010 0.5793; neighbours 6 O at 2.00–2.40 Å
Co ×2 at 0.3034 0.7027 0.9226; neighbours 6 O at 2.04–2.39 Å
Co ×1 at 0.0000 0.0000 0.0000; neighbours 6 O at 2.02–2.28 Å
P ×2 at 0.6467 0.6938 0.9794; neighbours 4 O at 1.50–1.62 Å
P ×2 at 0.2309 0.5386 0.3483; neighbours 4 O at 1.51–1.63 Å
P ×2 at 0.2059 0.4049 0.8751; neighbours 4 O at 1.51–1.59 Å
P ×2 at 0.9619 0.2764 0.2197; neighbours 4 O at 1.51–1.60 Å
P ×2 at 0.2682 0.9638 0.1551; neighbours 4 O at 1.51–1.61 Å
P ×2 at 0.4587 0.7774 0.7206; neighbours 4 O at 1.50–1.61 Å
P ×2 at 0.8673 0.8160 0.5154; neighbours 4 O at 1.50–1.60 Å
P ×2 at 0.3018 0.0998 0.6300; neighbours 4 O at 1.50–1.59 Å
O ×2 at 0.1732 0.5186 0.9846; neighbours 1 P at 1.53 Å, 2 Li at 1.99–2.35 Å, 1 Co at 2.39 Å
O ×2 at 0.6423 0.8568 0.7674; neighbours 2 P at 1.61 Å, 1 Li at 2.42 Å
O ×2 at 0.8939 0.0550 0.8889; neighbours 1 P at 1.52 Å, 2 Co at 2.02–2.07 Å
O ×2 at 0.1975 0.1820 0.9874; neighbours 1 P at 1.52 Å, 2 Co at 2.14–2.28 Å
O ×2 at 0.0057 0.2398 0.5172; neighbours 1 P at 1.52 Å, 1 Co at 2.04 Å, 1 Li at 2.14 Å
O ×2 at 0.7600 0.9762 0.2913; neighbours 1 P at 1.53 Å, 2 Co at 2.07–2.13 Å
O ×2 at 0.4335 0.6147 0.6545; neighbours 1 P at 1.50 Å, 1 Li at 1.99 Å, 1 Co at 2.04 Å
O ×2 at 0.4764 0.2438 0.9920; neighbours 1 P at 1.52 Å, 1 Li at 1.99 Å, 1 Co at 2.06 Å
O ×2 at 0.3458 0.9192 0.0500; neighbours 1 P at 1.52 Å, 1 Co at 2.06 Å, 2 Li at 2.13–2.20 Å
O ×2 at 0.5685 0.7498 0.3001; neighbours 1 P at 1.50 Å, 1 Li at 1.95 Å, 1 Co at 2.09 Å
O ×2 at 0.0690 0.8892 0.8478; neighbours 1 P at 1.52 Å, 2 Co at 2.05–2.10 Å
O ×2 at 0.1582 0.1227 0.5804; neighbours 2 P at 1.59 Å
O ×2 at 0.6582 0.6284 0.0762; neighbours 2 P at 1.59–1.62 Å
O ×2 at 0.3910 0.8210 0.8304; neighbours 1 P at 1.51 Å, 1 Li at 1.95 Å, 1 Co at 2.04 Å
O ×2 at 0.3955 0.4391 0.1441; neighbours 1 P at 1.50 Å, 1 Li at 2.02 Å, 1 Co at 2.11 Å
O ×2 at 0.2139 0.6073 0.2648; neighbours 1 P at 1.51 Å, 2 Li at 1.94–1.98 Å
O ×2 at 0.3901 0.5538 0.3928; neighbours 1 P at 1.51 Å, 1 Li at 1.93 Å, 1 Co at 2.06 Å
O ×2 at 0.5802 0.1604 0.3632; neighbours 1 P at 1.52 Å, 1 Li at 1.91 Å, 1 Co at 2.00 Å
O ×2 at 0.7288 0.5181 0.2020; neighbours 1 P at 1.53 Å, 2 Co at 2.11 Å
O ×2 at 0.7180 0.6867 0.4874; neighbours 1 P at 1.52 Å, 1 Li at 1.87 Å, 1 Co at 2.16 Å
O ×2 at 0.7175 0.1047 0.7611; neighbours 1 P at 1.51 Å, 2 Li at 1.95–1.99 Å
O ×2 at 0.8935 0.3157 0.3296; neighbours 1 P at 1.51 Å, 1 Li at 2.00 Å, 1 Co at 2.04 Å
O ×2 at 0.6619 0.0114 0.4780; neighbours 1 P at 1.53 Å, 2 Li at 1.97–2.24 Å, 1 Co at 2.40 Å
O ×2 at 0.9198 0.3383 0.1367; neighbours 1 P at 1.52 Å, 1 Li at 1.91 Å, 1 Co at 2.04 Å
O ×2 at 0.1432 0.3577 0.2699; neighbours 2 P at 1.60–1.63 Å
O ×2 at 0.9291 0.7418 0.1968; neighbours 1 P at 1.51 Å, 1 Li at 1.94 Å, 1 Co at 2.10 Å
O ×2 at 0.8501 0.4194 0.5481; neighbours 1 P at 1.52 Å, 1 Co at 2.08 Å, 2 Li at 2.11–2.14 Å
O ×2 at 0.0936 0.0534 0.3600; neighbours 1 P at 1.50 Å, 1 Co at 2.05 Å, 1 Li at 2.10 Å
Volume 1043.5 Å³ per formula unit, formation energy -21789 kJ/mol